Polymorphs of LiSr2Ga (calculated, ±7 meV/atom)

a) Fm-3m, 124.9 Å³ per formula unit, relative energy 0 meV/atom
   Sr: 4 Li at 3.44 Å, 4 Ga at 3.44 Å, 6 Sr at 3.97 Å
   Li: 8 Sr at 3.44 Å
   Ga: 8 Sr at 3.44 Å
b) P4/mmm, 125.5 Å³ per formula unit, relative energy 17 meV/atom
   Sr: 4 Ga at 3.44 Å, 4 Li at 3.44 Å, 6 Sr at 3.97 Å
   Li: 8 Sr at 3.44 Å
   Ga: 8 Sr at 3.44 Å